## Relaxed crystal structure (computed, from a machine-learned potential, ±0.03 eV per atom)

PrBi2ClO4
Space group P4/mmm (No. 123), 8 atoms in the conventional cell
Cell: a = 3.899 Å, c = 8.919 Å
Pr ×1 at 0.5000 0.5000 0.0000
Bi ×2 at 0.0000 0.0000 0.7143
Cl ×1 at 0.5000 0.5000 0.5000
O ×4 at 0.0000 0.5000 0.1642
Volume 135.6 Å³ per formula unit, formation energy -17.10 eV per formula unit
Same arrangement of atoms: NdBi2ClO4, DyBi2ClO4, LaBi2ClO4, EuBi2ClO4